Crystal structures (computed, machine-learned potential, ±0.03 eV per atom)

### Na2NiCPO7
Space group P-1 (No. 2), 48 atoms in the conventional cell
Cell: a = 5.025 Å, b = 10.865 Å, c = 10.866 Å, α = 71.59 °, β = 88.83 °, γ = 88.20 °
Na ×2 at 0.7406 0.1408 0.0951; neighbours 7 O at 2.28–2.71 Å
Na ×2 at 0.2482 0.1374 0.6140; neighbours 7 O at 2.28–2.91 Å
Na ×2 at 0.8014 0.6408 0.9609; neighbours 6 O at 2.27–2.93 Å
Na ×2 at 0.7486 0.6292 0.6254; neighbours 7 O at 2.24–2.89 Å
Ni ×2 at 0.2149 0.9547 0.2037; neighbours 6 O at 1.89–2.11 Å
Ni ×2 at 0.2044 0.4507 0.6978; neighbours 6 O at 1.88–2.21 Å
P ×2 at 0.2819 0.1636 0.9046; neighbours 4 O at 1.53–1.54 Å
P ×2 at 0.2758 0.6613 0.4221; neighbours 4 O at 1.52–1.56 Å
C ×2 at 0.7126 0.4133 0.1680; neighbours 3 O at 1.25–1.31 Å
C ×2 at 0.7160 0.9142 0.6672; neighbours 3 O at 1.22–1.31 Å
O ×2 at 0.2144 0.1311 0.0497; neighbours 1 P at 1.54 Å, 1 Ni at 2.11 Å, 3 Na at 2.43–2.71 Å
O ×2 at 0.8643 0.9211 0.1595; neighbours 1 P at 1.53 Å, 1 Ni at 1.91 Å, 2 Na at 2.33–2.40 Å
O ×2 at 0.5832 0.1386 0.8896; neighbours 1 P at 1.54 Å, 1 Ni at 1.90 Å, 1 Na at 2.39 Å
O ×2 at 0.8075 0.1956 0.6255; neighbours 1 P at 1.52 Å, 1 Ni at 2.05 Å, 2 Na at 2.30–2.91 Å
O ×2 at 0.7997 0.6928 0.1502; neighbours 1 P at 1.53 Å, 1 Ni at 1.88 Å, 1 Na at 2.30 Å
O ×2 at 0.5271 0.9682 0.7189; neighbours 1 C at 1.31 Å, 1 Ni at 1.91 Å, 2 Na at 2.29–2.40 Å
O ×2 at 0.5434 0.4765 0.2215; neighbours 1 C at 1.31 Å, 1 Ni at 1.88 Å, 1 Na at 2.24 Å
O ×2 at 0.9577 0.4363 0.1791; neighbours 1 C at 1.28 Å, 1 Ni at 2.21 Å, 3 Na at 2.27–2.80 Å
O ×2 at 0.9469 0.9438 0.7019; neighbours 1 C at 1.31 Å, 1 Ni at 1.89 Å, 2 Na at 2.55–2.64 Å
O ×2 at 0.3691 0.6573 0.8939; neighbours 1 C at 1.25 Å, 3 Na at 2.28–2.93 Å
O ×2 at 0.3182 0.1539 0.4013; neighbours 1 C at 1.22 Å, 2 Na at 2.28 Å
O ×2 at 0.1944 0.6151 0.5682; neighbours 1 P at 1.56 Å, 1 Ni at 1.89 Å, 2 Na at 2.33–2.89 Å
O ×2 at 0.8623 0.4184 0.6502; neighbours 1 P at 1.53 Å, 1 Ni at 1.88 Å, 1 Na at 2.28 Å
O ×2 at 0.5798 0.6449 0.4092; neighbours 1 P at 1.54 Å, 1 Ni at 2.06 Å, 2 Na at 2.47 Å
Volume 140.7 Å³ per formula unit, formation energy -23.25 eV per formula unit

---

### Na3Ni2C2P2O14
Space group P-1 (No. 2), 46 atoms in the conventional cell
Cell: a = 6.249 Å, b = 9.943 Å, c = 10.149 Å, α = 61.26 °, β = 88.90 °, γ = 89.68 °
Na ×2 at 0.4838 0.5217 0.7392; neighbours 6 O at 2.25–2.56 Å
Na ×2 at 0.0155 0.5075 0.7413; neighbours 7 O at 2.26–2.67 Å
Na ×2 at 0.0774 0.0129 0.7475; neighbours 7 O at 2.24–2.90 Å
Ni ×2 at 0.7516 0.6889 0.8514; neighbours 6 O at 1.88–1.95 Å
Ni ×2 at 0.7535 0.1816 0.8443; neighbours 6 O at 1.88–1.97 Å
P ×2 at 0.2515 0.6786 0.9344; neighbours 4 O at 1.53 Å
P ×2 at 0.2476 0.1787 0.9250; neighbours 4 O at 1.52–1.56 Å
C ×2 at 0.2537 0.6542 0.4152; neighbours 3 O at 1.23–1.31 Å
C ×2 at 0.2407 0.1313 0.4048; neighbours 3 O at 1.21–1.32 Å
O ×2 at 0.7575 0.7180 0.6521; neighbours 1 C at 1.32 Å, 1 Ni at 1.90 Å, 2 Na at 2.42–2.45 Å
O ×2 at 0.0630 0.6892 0.8345; neighbours 1 P at 1.54 Å, 1 Ni at 1.95 Å, 2 Na at 2.43–2.90 Å
O ×2 at 0.4440 0.6877 0.8348; neighbours 1 P at 1.53 Å, 1 Ni at 1.93 Å, 1 Na at 2.29 Å
O ×2 at 0.7518 0.4713 0.9165; neighbours 1 P at 1.53 Å, 1 Ni at 1.93 Å, 2 Na at 2.30–2.35 Å
O ×2 at 0.2583 0.3178 0.9566; neighbours 1 P at 1.56 Å, 1 Ni at 1.92 Å, 2 Na at 2.56–2.60 Å
O ×2 at 0.2639 0.6077 0.3147; neighbours 1 C at 1.31 Å, 1 Ni at 1.94 Å, 2 Na at 2.25–2.32 Å
O ×2 at 0.2441 0.1017 0.2920; neighbours 1 C at 1.31 Å, 1 Ni at 1.88 Å, 1 Na at 2.45 Å
O ×2 at 0.7443 0.4298 0.4483; neighbours 1 C at 1.23 Å, 2 Na at 2.26 Å
O ×2 at 0.7651 0.9622 0.4633; neighbours 1 C at 1.21 Å, 1 Na at 2.24 Å
O ×2 at 0.7601 0.1974 0.6520; neighbours 1 C at 1.30 Å, 1 Ni at 1.88 Å, 1 Na at 2.56 Å
O ×2 at 0.0651 0.2133 0.8124; neighbours 1 P at 1.55 Å, 1 Ni at 1.97 Å, 2 Na at 2.38–2.67 Å
O ×2 at 0.4446 0.1747 0.8364; neighbours 1 P at 1.52 Å, 1 Ni at 1.94 Å
O ×2 at 0.7958 0.9671 0.9286; neighbours 1 P at 1.52 Å, 1 Ni at 1.90 Å, 1 Na at 2.40 Å
O ×2 at 0.2453 0.8122 0.9703; neighbours 1 P at 1.54 Å, 1 Ni at 1.91 Å, 1 Na at 2.43 Å
Volume 276.4 Å³ per formula unit, formation energy -41.83 eV per formula unit

---

### Na5Ni2C2P2O14
Space group P2_1/m (No. 11), 50 atoms in the conventional cell
Cell: a = 8.728 Å, b = 6.588 Å, c = 10.082 Å, β = 91.69 °
Na ×2 at 0.4115 0.7500 0.3944; neighbours 6 O at 2.27–3.01 Å
Na ×4 at 0.2553 0.9934 0.1252; neighbours 7 O at 2.33–2.71 Å
Na ×4 at 0.2280 0.9856 0.6247; neighbours 7 O at 2.28–2.91 Å
Ni ×2 at 0.1520 0.2500 0.3865; neighbours 6 O at 2.02–2.14 Å
Ni ×2 at 0.1495 0.2500 0.8991; neighbours 6 O at 1.89–2.07 Å
P ×2 at 0.0806 0.7500 0.3493; neighbours 4 O at 1.52–1.56 Å
P ×2 at 0.0831 0.7500 0.8640; neighbours 4 O at 1.52–1.56 Å
C ×2 at 0.4354 0.2500 0.3704; neighbours 3 O at 1.27–1.31 Å
C ×2 at 0.4113 0.2500 0.8565; neighbours 3 O at 1.24–1.30 Å
O ×2 at 0.4505 0.7500 0.1676; neighbours 1 C at 1.24 Å, 3 Na at 2.32–2.37 Å
O ×2 at 0.4193 0.7500 0.6300; neighbours 1 C at 1.27 Å, 3 Na at 2.28–2.37 Å
O ×2 at 0.3656 0.2500 0.4832; neighbours 1 C at 1.31 Å, 1 Ni at 2.08 Å, 3 Na at 2.27–2.57 Å
O ×2 at 0.3537 0.2500 0.9733; neighbours 1 C at 1.29 Å, 1 Ni at 1.91 Å, 2 Na at 2.45 Å
O ×2 at 0.3489 0.2500 0.2655; neighbours 1 C at 1.28 Å, 1 Ni at 2.14 Å, 2 Na at 2.34 Å
O ×2 at 0.3024 0.2500 0.7651; neighbours 1 C at 1.30 Å, 1 Ni at 1.93 Å, 3 Na at 2.32–3.01 Å
O ×4 at 0.1812 0.9362 0.3817; neighbours 1 P at 1.54 Å, 1 Ni at 2.08 Å, 3 Na at 2.35–2.71 Å
O ×4 at 0.1737 0.9381 0.9060; neighbours 1 P at 1.52 Å, 1 Ni at 2.07 Å, 2 Na at 2.33–2.91 Å
O ×2 at 0.0785 0.2500 0.0747; neighbours 1 P at 1.56 Å, 1 Ni at 1.89 Å, 2 Na at 2.34 Å
O ×2 at 0.0658 0.2500 0.5734; neighbours 1 P at 1.52 Å, 1 Ni at 2.05 Å, 2 Na at 2.29 Å
O ×2 at 0.0435 0.7500 0.1966; neighbours 1 P at 1.56 Å, 1 Ni at 1.92 Å, 2 Na at 2.57 Å
O ×2 at 0.0528 0.7500 0.7120; neighbours 1 P at 1.55 Å, 1 Ni at 2.02 Å, 2 Na at 2.37 Å
Volume 289.7 Å³ per formula unit, formation energy -51.14 eV per formula unit

---

### Na3Ni2C2P2O14
Space group P2_1 (No. 4), 46 atoms in the conventional cell
Cell: a = 8.833 Å, b = 6.274 Å, c = 9.982 Å, β = 91.77 °
Na ×2 at 0.2568 0.9784 0.1267; neighbours 7 O at 2.26–2.73 Å
Na ×2 at 0.2553 0.5171 0.1168; neighbours 7 O at 2.25–2.94 Å
Na ×2 at 0.2511 0.5495 0.6218; neighbours 7 O at 2.21–2.83 Å
Ni ×2 at 0.1549 0.2502 0.3963; neighbours 6 O at 1.89–1.96 Å
Ni ×2 at 0.1526 0.2412 0.8902; neighbours 6 O at 1.90–1.96 Å
P ×2 at 0.0725 0.7527 0.3582; neighbours 4 O at 1.51–1.56 Å
P ×2 at 0.0703 0.7454 0.8568; neighbours 4 O at 1.53 Å
C ×2 at 0.4153 0.2559 0.3593; neighbours 3 O at 1.21–1.32 Å
C ×2 at 0.4127 0.2420 0.8516; neighbours 3 O at 1.23–1.31 Å
O ×2 at 0.4507 0.7435 0.1659; neighbours 1 C at 1.23 Å, 2 Na at 2.28 Å
O ×2 at 0.4509 0.7533 0.6627; neighbours 1 C at 1.21 Å, 1 Na at 2.21 Å
O ×2 at 0.3519 0.2568 0.4756; neighbours 1 C at 1.30 Å, 1 Ni at 1.89 Å, 1 Na at 2.52 Å
O ×2 at 0.3509 0.2415 0.9695; neighbours 1 C at 1.31 Å, 1 Ni at 1.90 Å, 2 Na at 2.44 Å
O ×2 at 0.3061 0.2560 0.2656; neighbours 1 C at 1.32 Å, 1 Ni at 1.90 Å, 2 Na at 2.25 Å
O ×2 at 0.3060 0.2425 0.7592; neighbours 1 C at 1.30 Å, 1 Ni at 1.91 Å, 1 Na at 2.40 Å
O ×2 at 0.1778 0.9430 0.3878; neighbours 1 P at 1.54 Å, 1 Ni at 1.94 Å, 1 Na at 2.73 Å
O ×2 at 0.1723 0.5612 0.3986; neighbours 1 P at 1.54 Å, 1 Ni at 1.96 Å, 2 Na at 2.31–2.94 Å
O ×2 at 0.1699 0.9329 0.9021; neighbours 1 P at 1.53 Å, 1 Ni at 1.94 Å, 1 Na at 2.36 Å
O ×2 at 0.1708 0.5533 0.8942; neighbours 1 P at 1.54 Å, 1 Ni at 1.96 Å, 2 Na at 2.33–2.83 Å
O ×2 at 0.0803 0.2433 0.0707; neighbours 1 P at 1.53 Å, 1 Ni at 1.93 Å, 2 Na at 2.33 Å
O ×2 at 0.0766 0.2629 0.5712; neighbours 1 P at 1.51 Å, 1 Ni at 1.90 Å, 1 Na at 2.41 Å
O ×2 at 0.0397 0.7422 0.2037; neighbours 1 P at 1.56 Å, 1 Ni at 1.91 Å, 2 Na at 2.54–2.56 Å
O ×2 at 0.0335 0.7453 0.7049; neighbours 1 P at 1.54 Å, 1 Ni at 1.92 Å, 1 Na at 2.45 Å
Volume 276.4 Å³ per formula unit, formation energy -41.78 eV per formula unit

---

### Na3NiCPO7
Space group P2_1/m (No. 11), 26 atoms in the conventional cell
Cell: a = 5.237 Å, b = 6.459 Å, c = 8.707 Å, β = 90.74 °
Na ×2 at 0.0000 0.5000 0.0000; neighbours 6 O at 2.29–2.40 Å
Na ×2 at 0.5609 0.7500 0.1584; neighbours 5 O at 2.20–2.61 Å
Na ×2 at 0.5000 0.5000 0.5000; neighbours 6 O at 2.27–2.61 Å
Ni ×2 at 0.9505 0.2500 0.2850; neighbours 6 O at 1.99–2.37 Å
P ×2 at 0.0171 0.7500 0.3471; neighbours 4 O at 1.52–1.55 Å
C ×2 at 0.4997 0.2500 0.1656; neighbours 3 O at 1.27–1.30 Å
O ×2 at 0.6801 0.2500 0.0650; neighbours 1 C at 1.30 Å, 3 Na at 2.31–2.40 Å, 1 Ni at 2.37 Å
O ×2 at 0.2641 0.2500 0.1205; neighbours 1 C at 1.29 Å, 1 Ni at 2.19 Å, 3 Na at 2.36–2.61 Å
O ×4 at 0.9181 0.9387 0.2532; neighbours 1 P at 1.55 Å, 1 Ni at 2.04 Å, 2 Na at 2.29–2.37 Å
O ×2 at 0.5609 0.2500 0.3072; neighbours 1 C at 1.27 Å, 1 Ni at 2.05 Å, 2 Na at 2.35 Å
O ×2 at 0.3064 0.7500 0.3572; neighbours 1 P at 1.52 Å, 3 Na at 2.20–2.27 Å
O ×2 at 0.8926 0.7500 0.5059; neighbours 1 P at 1.54 Å, 1 Ni at 1.99 Å, 2 Na at 2.61 Å
Volume 147.3 Å³ per formula unit, formation energy -27.51 eV per formula unit

---

### Na5Ni2C2P2O14
Space group P1 (No. 1), 50 atoms in the conventional cell
Cell: a = 5.081 Å, b = 8.819 Å, c = 12.790 Å, α = 89.94 °, β = 89.88 °, γ = 89.16 °
Na ×1 at 0.2427 0.9225 0.8689; neighbours 6 O at 2.28–2.67 Å
Na ×1 at 0.7502 0.7302 0.9954; neighbours 7 O at 2.26–2.79 Å
Na ×1 at 0.7592 0.7240 0.7553; neighbours 7 O at 2.23–2.72 Å
Na ×1 at 0.7676 0.7489 0.4911; neighbours 7 O at 2.27–2.81 Å
Na ×1 at 0.7585 0.7480 0.2537; neighbours 7 O at 2.30–2.85 Å
Na ×1 at 0.2353 0.2639 0.5159; neighbours 7 O at 2.22–2.75 Å
Na ×1 at 0.2379 0.2645 0.2457; neighbours 7 O at 2.27–2.80 Å
Na ×1 at 0.2489 0.2618 0.9955; neighbours 7 O at 2.24–2.85 Å
Na ×1 at 0.7640 0.0793 0.1195; neighbours 6 O at 2.32–2.68 Å
Na ×1 at 0.7800 0.0874 0.6522; neighbours 7 O at 2.26–3.01 Å
Ni ×1 at 0.2316 0.6512 0.6226; neighbours 6 O at 1.85–2.27 Å
Ni ×1 at 0.2193 0.6512 0.1231; neighbours 6 O at 2.02–2.18 Å
Ni ×1 at 0.7834 0.3416 0.8723; neighbours 6 O at 1.99–2.23 Å
Ni ×1 at 0.7693 0.3485 0.3772; neighbours 6 O at 1.86–2.10 Å
P ×1 at 0.2936 0.5758 0.8707; neighbours 4 O at 1.50–1.58 Å
P ×1 at 0.2925 0.5769 0.3779; neighbours 4 O at 1.51–1.57 Å
P ×1 at 0.7019 0.4241 0.6234; neighbours 4 O at 1.51–1.56 Å
P ×1 at 0.7075 0.4186 0.1262; neighbours 4 O at 1.52–1.56 Å
C ×1 at 0.2895 0.9278 0.6231; neighbours 3 O at 1.25–1.32 Å
C ×1 at 0.2721 0.9338 0.1250; neighbours 3 O at 1.27 Å
C ×1 at 0.7036 0.0797 0.3762; neighbours 3 O at 1.23–1.33 Å
C ×1 at 0.7302 0.0575 0.8774; neighbours 3 O at 1.27 Å
O ×1 at 0.7175 0.9122 0.8706; neighbours 1 C at 1.29 Å, 4 Na at 2.23–2.67 Å
O ×1 at 0.7061 0.9398 0.3738; neighbours 1 C at 1.23 Å, 2 Na at 2.27–2.30 Å
O ×1 at 0.0740 0.8462 0.6240; neighbours 1 C at 1.32 Å, 1 Ni at 1.89 Å, 3 Na at 2.47–2.61 Å
O ×1 at 0.0458 0.8697 0.1240; neighbours 1 C at 1.29 Å, 1 Ni at 2.11 Å, 3 Na at 2.32–2.56 Å
O ×1 at 0.5058 0.8514 0.6242; neighbours 1 C at 1.28 Å, 1 Ni at 2.27 Å, 3 Na at 2.33–2.55 Å
O ×1 at 0.4778 0.8465 0.1234; neighbours 1 C at 1.29 Å, 1 Ni at 2.18 Å, 3 Na at 2.35–2.53 Å
O ×1 at 0.2319 0.6769 0.4752; neighbours 1 P at 1.55 Å, 1 Ni at 1.90 Å, 2 Na at 2.44–2.81 Å
O ×1 at 0.2154 0.6834 0.9610; neighbours 1 P at 1.54 Å, 1 Ni at 2.09 Å, 3 Na at 2.42–2.79 Å
O ×1 at 0.2327 0.6761 0.7712; neighbours 1 P at 1.58 Å, 1 Ni at 1.91 Å, 3 Na at 2.45–2.72 Å
O ×1 at 0.2210 0.6728 0.2836; neighbours 1 P at 1.51 Å, 1 Ni at 2.06 Å, 2 Na at 2.46–2.85 Å
O ×1 at 0.8536 0.5719 0.6194; neighbours 1 P at 1.52 Å, 1 Ni at 2.05 Å, 2 Na at 2.24–2.30 Å
O ×1 at 0.8490 0.5694 0.1276; neighbours 1 P at 1.52 Å, 1 Ni at 2.03 Å, 2 Na at 2.26–2.30 Å
O ×1 at 0.5925 0.5464 0.8748; neighbours 1 P at 1.54 Å, 1 Ni at 2.04 Å, 2 Na at 2.35–2.39 Å
O ×1 at 0.5959 0.5416 0.3771; neighbours 1 P at 1.57 Å, 1 Ni at 1.91 Å, 2 Na at 2.51–2.55 Å
O ×1 at 0.4021 0.4647 0.6172; neighbours 1 P at 1.56 Å, 1 Ni at 1.85 Å, 1 Na at 2.36 Å
O ×1 at 0.4077 0.4475 0.1236; neighbours 1 P at 1.54 Å, 1 Ni at 2.02 Å, 2 Na at 2.41–2.46 Å
O ×1 at 0.1452 0.4277 0.3818; neighbours 1 P at 1.52 Å, 1 Ni at 2.04 Å, 2 Na at 2.28–2.30 Å
O ×1 at 0.1435 0.4306 0.8712; neighbours 1 P at 1.50 Å, 1 Ni at 2.00 Å, 1 Na at 2.24 Å
O ×1 at 0.7769 0.3210 0.2241; neighbours 1 P at 1.56 Å, 1 Ni at 1.97 Å, 3 Na at 2.40–2.80 Å
O ×1 at 0.7906 0.3172 0.0344; neighbours 1 P at 1.53 Å, 1 Ni at 2.08 Å, 3 Na at 2.37–2.85 Å
O ×1 at 0.7591 0.3257 0.7173; neighbours 1 P at 1.51 Å, 1 Ni at 1.99 Å, 1 Na at 2.26 Å
O ×1 at 0.7658 0.3200 0.5289; neighbours 1 P at 1.55 Å, 1 Ni at 1.96 Å, 3 Na at 2.43–2.75 Å
O ×1 at 0.5230 0.1402 0.8831; neighbours 1 C at 1.27 Å, 1 Ni at 2.23 Å, 2 Na at 2.26–2.41 Å
O ×1 at 0.5021 0.1686 0.3769; neighbours 1 C at 1.28 Å, 1 Ni at 2.10 Å, 2 Na at 2.30–2.38 Å
O ×1 at 0.9259 0.1564 0.3775; neighbours 1 C at 1.33 Å, 1 Ni at 1.86 Å, 2 Na at 2.51–2.56 Å
O ×1 at 0.9544 0.1230 0.8756; neighbours 1 C at 1.28 Å, 1 Ni at 2.10 Å, 3 Na at 2.28–3.01 Å
O ×1 at 0.2907 0.0776 0.1251; neighbours 1 C at 1.27 Å, 4 Na at 2.27–2.68 Å
O ×1 at 0.2714 0.0687 0.6249; neighbours 1 C at 1.25 Å, 3 Na at 2.22–2.62 Å
Volume 286.6 Å³ per formula unit, formation energy -50.97 eV per formula unit